Crystal structure (computed, ±0.03 eV/atom)

Li3V3P8O29
Space group C2 (No. 5), 172 atoms in the conventional cell
Cell: a = 16.393 Å, b = 9.502 Å, c = 14.329 Å, β = 92.04 °
Li ×4 at 0.3816 0.7241 0.7038; neighbours 4 O at 1.87–2.37 Å
Li ×4 at 0.3825 0.2760 0.2047; neighbours 4 O at 1.86–2.38 Å
Li ×4 at 0.4980 0.5030 0.7515; neighbours 4 O at 1.96–2.23 Å
V ×4 at 0.2196 0.2157 0.5253; neighbours 6 O at 1.79–1.99 Å
V ×4 at 0.7806 0.7840 0.9753; neighbours 6 O at 1.79–1.99 Å
V ×2 at 0.5000 0.9394 0.0000; neighbours 6 O at 1.79–1.90 Å
V ×2 at 0.5000 0.0603 0.5000; neighbours 6 O at 1.80–1.90 Å
P ×4 at 0.3813 0.7070 0.9109; neighbours 4 O at 1.47–1.58 Å
P ×4 at 0.4606 0.7535 0.4068; neighbours 4 O at 1.47–1.59 Å
P ×4 at 0.1416 0.9419 0.4123; neighbours 4 O at 1.46–1.59 Å
P ×4 at 0.3393 0.9766 0.6088; neighbours 4 O at 1.47–1.56 Å
P ×4 at 0.3394 0.0231 0.1088; neighbours 4 O at 1.47–1.56 Å
P ×4 at 0.1414 0.0582 0.9126; neighbours 4 O at 1.46–1.59 Å
P ×4 at 0.4605 0.2463 0.9069; neighbours 4 O at 1.47–1.59 Å
P ×4 at 0.3810 0.2922 0.4114; neighbours 4 O at 1.47–1.58 Å
O ×4 at 0.9144 0.0811 0.1676; neighbours 1 P at 1.46 Å, 1 Li at 1.96 Å
O ×4 at 0.3706 0.7001 0.4037; neighbours 1 P at 1.56 Å, 1 V at 1.83 Å
O ×4 at 0.4942 0.7027 0.6730; neighbours 1 P at 1.47 Å, 2 Li at 1.92–2.20 Å
O ×4 at 0.4531 0.8137 0.9217; neighbours 1 P at 1.56 Å, 1 V at 1.79 Å
O ×4 at 0.3037 0.7846 0.9358; neighbours 1 P at 1.52 Å, 1 V at 1.91 Å
O ×4 at 0.3350 0.8520 0.5383; neighbours 1 P at 1.56 Å, 1 V at 1.80 Å
O ×4 at 0.2189 0.8408 0.4106; neighbours 1 P at 1.59 Å, 1 V at 1.79 Å
O ×4 at 0.6201 0.3633 0.6794; neighbours 1 P at 1.47 Å, 1 Li at 1.86 Å
O ×4 at 0.1704 0.9072 0.9256; neighbours 1 P at 1.52 Å, 1 V at 1.99 Å, 1 Li at 2.38 Å
O ×4 at 0.4091 0.9312 0.0731; neighbours 1 P at 1.54 Å, 1 V at 1.85 Å
O ×4 at 0.4584 0.9126 0.4226; neighbours 1 P at 1.53 Å, 1 V at 1.90 Å
O ×4 at 0.2602 0.9375 0.0874; neighbours 1 P at 1.55 Å, 1 V at 1.83 Å
O ×4 at 0.3489 0.9225 0.7046; neighbours 1 P at 1.47 Å, 1 Li at 1.96 Å
O ×4 at 0.3487 0.0774 0.2045; neighbours 1 P at 1.47 Å, 1 Li at 1.97 Å
O ×4 at 0.2600 0.0624 0.5881; neighbours 1 P at 1.55 Å, 1 V at 1.82 Å
O ×4 at 0.4583 0.0873 0.9226; neighbours 1 P at 1.53 Å, 1 V at 1.90 Å
O ×4 at 0.4090 0.0687 0.5730; neighbours 1 P at 1.54 Å, 1 V at 1.85 Å
O ×4 at 0.1703 0.0928 0.4258; neighbours 1 P at 1.52 Å, 1 V at 1.99 Å, 1 Li at 2.37 Å
O ×4 at 0.1000 0.0976 0.0078; neighbours 2 P at 1.58 Å
O ×4 at 0.6183 0.6357 0.1799; neighbours 1 P at 1.47 Å, 1 Li at 1.87 Å
O ×4 at 0.2187 0.1594 0.9111; neighbours 1 P at 1.59 Å, 1 V at 1.79 Å
O ×4 at 0.3353 0.1479 0.0384; neighbours 1 P at 1.56 Å, 1 V at 1.80 Å
O ×4 at 0.3038 0.2137 0.4372; neighbours 1 P at 1.53 Å, 1 V at 1.90 Å
O ×4 at 0.4532 0.1861 0.4216; neighbours 1 P at 1.56 Å, 1 V at 1.80 Å
O ×2 at 0.5000 0.6865 0.5000; neighbours 2 P at 1.59 Å
O ×4 at 0.4947 0.2976 0.1731; neighbours 1 P at 1.47 Å, 2 Li at 1.92–2.23 Å
O ×4 at 0.3704 0.2999 0.9040; neighbours 1 P at 1.56 Å, 1 V at 1.83 Å
O ×4 at 0.9140 0.9192 0.6682; neighbours 1 P at 1.46 Å, 1 Li at 1.96 Å
O ×4 at 0.9000 0.9015 0.4927; neighbours 2 P at 1.58 Å
O ×2 at 0.5000 0.3133 0.0000; neighbours 2 P at 1.59 Å
Volume 557.7 Å³ per formula unit, formation energy −2.354 eV/atom